Mg14QSb (Amm2), Q = Ti, V, Cr, Mn and Co (calculated, machine-learned potential, ±0.05 eV/atom)

- Mg14TiSb: a 10.352 Å, b 6.180 Å, c 10.998 Å, volume per formula unit 351.8 Å³, shortest distance from Q 3.09 Å, energy of formation -0.005 eV/atom
- Mg14VSb: a 10.297 Å, b 6.219 Å, c 10.945 Å, volume per formula unit 350.4 Å³, shortest distance from Q 3.08 Å, energy of formation 0.034 eV/atom
- Mg14CrSb: a 10.275 Å, b 6.288 Å, c 10.919 Å, volume per formula unit 352.7 Å³, shortest distance from Q 3.09 Å, energy of formation 0.024 eV/atom
- Mg14MnSb: a 10.298 Å, b 6.303 Å, c 10.923 Å, volume per formula unit 354.5 Å³, shortest distance from Q 3.10 Å, energy of formation -0.008 eV/atom
- Mg14CoSb: a 10.095 Å, b 6.300 Å, c 10.810 Å, volume per formula unit 343.7 Å³, shortest distance from Q 2.96 Å, energy of formation 0.024 eV/atom

---

Mg14TSn (Amm2), T = V, Cr, Mn, Co and Cu (±5 kJ/mol per atom)

- Mg14VSn: a 10.254 Å, b 6.215 Å, c 10.954 Å, volume per formula unit 349.0 Å³, formation energy 62 kJ/mol
- Mg14CrSn: a 10.243 Å, b 6.276 Å, c 10.925 Å, volume per formula unit 351.1 Å³, formation energy 50 kJ/mol
- Mg14MnSn: a 10.263 Å, b 6.292 Å, c 10.928 Å, volume per formula unit 352.9 Å³, formation energy 0 kJ/mol
- Mg14CoSn: a 10.073 Å, b 6.279 Å, c 10.818 Å, volume per formula unit 342.1 Å³, formation energy 48 kJ/mol
- Mg14CuSn: a 10.105 Å, b 6.344 Å, c 10.838 Å, volume per formula unit 347.4 Å³, formation energy −4 kJ/mol

---

Mg14TSn (Amm2), T = Y, Zr, Nb and Mo (±0.05 eV per atom)

compound,a (Å),b (Å),c (Å),volume per formula unit (Å³),formation energy from the elements (eV per formula unit)
Mg14YSn,10.383,6.319,11.306,370.9,-1.06
Mg14ZrSn,10.325,6.222,11.111,356.9,-0.52
Mg14NbSn,10.293,6.161,10.958,347.4,0.54
Mg14MoSn,10.226,6.149,10.866,341.6,1.21

---

Mg14ASn (Amm2), A = Cr, Mo and W (±5 kJ/mol per atom)

- Mg14CrSn: a 10.243 Å, b 6.276 Å, c 10.925 Å, energy of formation 50 kJ/mol
- Mg14MoSn: a 10.226 Å, b 6.149 Å, c 10.866 Å, energy of formation 117 kJ/mol
- Mg14WSn: a 10.249 Å, b 6.130 Å, c 10.847 Å, energy of formation 195 kJ/mol

---

RMg14Ti (P-6m2), R = Na, K and Rb (±0.05 eV/atom)

compound: NaMg14Ti, KMg14Ti, RbMg14Ti
a (Å): 6.410, 6.520, 6.549
c (Å): 10.182, 10.342, 10.443
volume per formula unit (Å³): 362.3, 380.7, 387.9
R–Mg distance (Å): 3.20, 3.26, 3.28
formation energy from the elements (eV/atom): 0.068, 0.143, 0.181

---

Mg14TiJ (Amm2), J = Cr, Mn, Fe, Cu and Zn (±0.05 eV per atom)

compound  a (Å)   b (Å)  c (Å)   volume per formula unit (Å³)  J–Mg distance (Å)  formation energy (eV per formula unit)
Mg14TiCr  10.081  6.264  10.943  345.5                         3.02               1.66
Mg14TiMn  10.095  6.260  10.965  346.4                         3.03               1.05
Mg14TiFe  10.018  6.178  10.955  339.0                         2.93               1.64
Mg14TiCu  9.959   6.233  10.934  339.4                         2.93               0.99
Mg14TiZn  10.060  6.245  10.951  344.0                         3.01               0.61